# Relaxed crystal structures (computed, machine-learned potential, ±1.2 kcal/mol per atom)

### Li5Fe4P4O16F
Space group I-4 (No. 82), 60 atoms in the conventional cell
Cell: a = 11.269 Å, c = 5.020 Å
Li ×2; neighbours 4 O at 2.02 Å
Li ×8; neighbours 5 O at 1.87–2.44 Å
Fe ×8; neighbours 5 O at 1.93–2.55 Å, 1 F at 2.21 Å
P ×8; neighbours 4 O at 1.52–1.56 Å
O ×8; neighbours 1 P at 1.54 Å, 1 Li at 2.02 Å, 2 Fe at 2.14–2.55 Å
O ×8; neighbours 1 P at 1.56 Å, 1 Li at 2.08 Å, 2 Fe at 2.10 Å
O ×8; neighbours 1 P at 1.52 Å, 1 Fe at 1.93 Å, 1 Li at 2.44 Å
O ×8; neighbours 1 P at 1.52 Å, 3 Li at 1.87–2.04 Å
F ×2; neighbours 4 Fe at 2.21 Å
Volume 318.8 Å³ per formula unit, formation energy -1637 kcal/mol

### Pb5Hf3Ti2O15
Space group Cm (No. 8), 50 atoms in the conventional cell
Cell: a = 17.228 Å, b = 5.736 Å, c = 7.052 Å, β = 104.65 °
Hf ×2; neighbours 6 O at 1.99–2.20 Å
Hf ×2; neighbours 6 O at 2.02–2.21 Å
Hf ×2; neighbours 6 O at 2.03–2.12 Å
Ti ×2; neighbours 6 O at 1.87–2.12 Å
Ti ×2; neighbours 6 O at 1.84–2.27 Å
Pb ×2; neighbours 9 O at 2.37–3.08 Å
Pb ×2; neighbours 9 O at 2.46–2.92 Å
Pb ×2; neighbours 9 O at 2.40–3.01 Å
Pb ×2; neighbours 9 O at 2.38–3.00 Å
Pb ×2; neighbours 7 O at 2.38–2.93 Å
O ×2; neighbours 1 Ti at 2.03 Å, 1 Hf at 2.03 Å, 3 Pb at 2.44–2.91 Å
O ×2; neighbours 1 Ti at 2.00 Å, 1 Hf at 2.05 Å, 3 Pb at 2.38–2.92 Å
O ×2; neighbours 1 Ti at 1.92 Å, 1 Hf at 2.12 Å, 3 Pb at 2.37–2.93 Å
O ×2; neighbours 1 Ti at 1.89 Å, 1 Hf at 2.21 Å, 3 Pb at 2.38–2.92 Å
O ×2; neighbours 2 Hf at 2.01–2.12 Å, 3 Pb at 2.46–2.93 Å
O ×4; neighbours 1 Hf at 2.03 Å, 1 Ti at 2.12 Å, 3 Pb at 2.40–2.90 Å
O ×4; neighbours 2 Ti at 1.87–2.27 Å, 3 Pb at 2.41–3.08 Å
O ×4; neighbours 1 Ti at 1.84 Å, 1 Hf at 2.20 Å, 2 Pb at 2.51–2.84 Å
O ×4; neighbours 2 Hf at 1.99–2.10 Å, 3 Pb at 2.53–3.01 Å
O ×4; neighbours 2 Hf at 2.02–2.11 Å, 3 Pb at 2.47–3.00 Å
Volume 337.1 Å³ per formula unit, formation energy -1511 kcal/mol

### Na2LaGaP2SO12
Space group P1 (No. 1), 114 atoms in the conventional cell
Cell: a = 8.677 Å, b = 8.784 Å, c = 22.068 Å, α = 86.64 °, β = 88.34 °, γ = 61.43 °
Na: neighbours 5 to 8 O at 2.16–3.02 Å
La: neighbours 8 to 9 O at 2.30–3.27 Å
Ga: neighbours 4 to 6 O at 1.79–2.16 Å
P: neighbours 4 O at 1.49–1.59 Å
S: neighbours 4 O at 1.44–1.51 Å
O: neighbours 0 to 1 S at 1.44–1.51 Å, 0 to 2 Na at 2.16–3.02 Å, 0 to 1 P at 1.49–1.59 Å, 0 to 1 Ga at 1.79–2.16 Å, 0 to 2 La at 2.30–3.27 Å
Volume 245.8 Å³ per formula unit, formation energy -1114 kcal/mol

### Ba2NdRuO6
Space group Fm-3m (No. 225), 40 atoms in the conventional cell
Cell: a = 8.436 Å
Ba ×8; neighbours 12 O at 2.99 Å
Nd ×4; neighbours 6 O at 2.27 Å
Ru ×4; neighbours 6 O at 1.95 Å
O ×24; neighbours 1 Ru at 1.95 Å, 1 Nd at 2.27 Å, 4 Ba at 2.99 Å
Volume 150.1 Å³ per formula unit, formation energy -614 kcal/mol
Same arrangement of atoms: Pb2MnReO6, Cs2YAuCl6, Rb2HgInBr6, Cs2YInCl6

### Hg4SI2Cl4
Space group P1 (No. 1), 22 atoms in the conventional cell
Cell: a = 6.395 Å, b = 6.909 Å, c = 17.057 Å, α = 89.88 °, β = 84.38 °, γ = 88.47 °
Hg ×1; neighbours 2 Cl at 2.28–2.30 Å, 2 I at 3.52–3.61 Å
Hg ×1; neighbours 2 Cl at 2.27–2.30 Å, 2 I at 3.34–3.42 Å
Hg ×1; neighbours 2 Cl at 2.27–2.30 Å, 2 I at 3.39 Å
Hg ×1; neighbours 2 Cl at 2.28–2.30 Å, 2 I at 3.45–3.67 Å
Hg ×1; neighbours 1 S at 2.32 Å, 1 I at 2.61 Å, 2 Cl at 3.13–3.18 Å
Hg ×1; neighbours 1 S at 2.30 Å, 1 I at 2.59 Å
Hg ×1; neighbours 1 S at 2.30 Å, 1 I at 2.59 Å
Hg ×1; neighbours 1 S at 2.32 Å, 1 I at 2.61 Å, 2 Cl at 3.13–3.20 Å
S ×1; neighbours 2 Hg at 2.30–2.32 Å
S ×1; neighbours 2 Hg at 2.30–2.32 Å
I ×1; neighbours 3 Hg at 2.61–3.61 Å
I ×1; neighbours 3 Hg at 2.59–3.42 Å
I ×1; neighbours 3 Hg at 2.59–3.39 Å
I ×1; neighbours 3 Hg at 2.61–3.67 Å
Cl ×1; neighbours 2 Hg at 2.28–3.18 Å
Cl ×1; neighbours 2 Hg at 2.27–3.13 Å
Cl ×1; neighbours 2 Hg at 2.27–3.13 Å
Cl ×1; neighbours 2 Hg at 2.28–3.20 Å
Cl ×1; neighbours 1 Hg at 2.30 Å
Cl ×1; neighbours 1 Hg at 2.30 Å
Cl ×1; neighbours 1 Hg at 2.30 Å
Cl ×1; neighbours 1 Hg at 2.30 Å
Volume 374.9 Å³ per formula unit, formation energy -123 kcal/mol

### Lu2GeO5
Space group C2/c (No. 15), 64 atoms in the conventional cell
Cell: a = 14.658 Å, b = 6.714 Å, c = 10.252 Å, β = 121.89 °
Lu ×8; neighbours 6 O at 2.15–2.28 Å
Lu ×8; neighbours 7 O at 2.15–2.65 Å
Ge ×8; neighbours 4 O at 1.73–1.76 Å
O ×8; neighbours 1 Ge at 1.74 Å, 2 Lu at 2.24–2.30 Å
O ×8; neighbours 1 Ge at 1.73 Å, 2 Lu at 2.23 Å
O ×8; neighbours 1 Ge at 1.76 Å, 3 Lu at 2.22–2.65 Å
O ×8; neighbours 1 Ge at 1.73 Å, 2 Lu at 2.23–2.26 Å
O ×8; neighbours 4 Lu at 2.15–2.36 Å
Volume 107.1 Å³ per formula unit, formation energy -606 kcal/mol

### NiAs
Space group P6_3/mmc (No. 194), 4 atoms in the conventional cell
Cell: a = 3.515 Å, c = 5.600 Å
Ni ×2; neighbours 6 As at 2.47 Å
As ×2; neighbours 6 Ni at 2.47 Å, 2 As at 2.80 Å
Volume 30.0 Å³ per formula unit, formation energy 2 kcal/mol
Same arrangement of atoms: MgTe, TiSb, IrN

### Dy2CrSbO7
Space group Imma (No. 74), 44 atoms in the conventional cell
Cell: a = 7.160 Å, b = 7.230 Å, c = 10.119 Å
Dy ×4; neighbours 8 O at 2.18–2.49 Å
Dy ×4; neighbours 8 O at 2.22–2.49 Å
Cr ×4; neighbours 6 O at 2.00 Å
Sb ×4; neighbours 6 O at 1.96–1.98 Å
O ×4; neighbours 2 Cr at 2.01 Å, 2 Dy at 2.43 Å
O ×4; neighbours 2 Sb at 1.98 Å, 2 Dy at 2.49 Å
O ×16; neighbours 1 Sb at 1.96 Å, 1 Cr at 2.00 Å, 2 Dy at 2.46–2.49 Å
O ×4; neighbours 4 Dy at 2.18–2.22 Å
Volume 131.0 Å³ per formula unit, formation energy -746 kcal/mol